Relaxed crystal structure (calculated, ±1.5 kcal/mol per atom)

### YNp3
Space group Pm-3m (No. 221), 4 atoms in the conventional cell
Cell: a = 4.713 Å
Y ×1; neighbours 12 Np at 3.33 Å, 6 Y at 4.71 Å
Np ×3; neighbours 14 Np at 3.33–4.71 Å, 4 Y at 3.33 Å
Volume 104.7 Å³ per formula unit, formation energy 34 kcal/mol